Relaxed crystal structures (calculated, machine-learned potential, ±0.05 eV/atom)

### YbMnGe
Space group P-62m (No. 189), 9 atoms in the conventional cell
Cell: a = 6.982 Å, c = 4.256 Å
Yb ×3 at 0.0000 0.5777 0.0000; neighbours 5 Ge at 2.95–2.98 Å, 6 Mn at 3.18–3.33 Å, 6 Yb at 3.62–4.26 Å
Mn ×3 at 0.7602 0.7602 0.5000; neighbours 4 Ge at 2.71 Å, 2 Mn at 2.90 Å, 6 Yb at 3.18–3.33 Å
Ge ×2 at 0.6667 0.3333 0.5000; neighbours 3 Mn at 2.71 Å, 6 Yb at 2.98 Å
Ge ×1 at 0.0000 0.0000 0.0000; neighbours 6 Mn at 2.71 Å, 3 Yb at 2.95 Å
Volume 59.9 Å³ per formula unit, formation energy -0.500 eV/atom
Same arrangement of atoms: LiHoGe, TmMnGe, MgPrGa, YbCdGe

### K2NiCr2O10
Space group P-1 (No. 2), 15 atoms in the conventional cell
Cell: a = 5.466 Å, b = 6.410 Å, c = 7.109 Å, α = 103.88 °, β = 96.08 °, γ = 108.54 °
K ×2 at 0.2756 0.6470 0.2855; neighbours 10 O at 2.68–3.48 Å
Cr ×2 at 0.3745 0.7254 0.7911; neighbours 4 O at 1.61–1.71 Å
Ni ×1 at 0.0000 0.0000 0.0000; neighbours 6 O at 1.73–2.01 Å
O ×2 at 0.1514 0.7490 0.9347; neighbours 1 Cr at 1.69 Å, 1 Ni at 2.01 Å, 2 K at 2.80 Å
O ×2 at 0.6605 0.7535 0.9343; neighbours 1 Cr at 1.71 Å, 1 Ni at 1.94 Å, 2 K at 2.81–3.48 Å
O ×2 at 0.4228 0.9168 0.6750; neighbours 1 Cr at 1.61 Å, 2 K at 2.68–2.77 Å
O ×2 at 0.2605 0.4728 0.6314; neighbours 1 Cr at 1.62 Å, 3 K at 2.92–2.95 Å
O ×2 at 0.9681 0.0103 0.7580; neighbours 1 Ni at 1.73 Å, 1 K at 2.97 Å
Volume 224.7 Å³ per formula unit, formation energy -1.327 eV/atom

### MgNbV3O10
Space group C2 (No. 5), 30 atoms in the conventional cell
Cell: a = 9.383 Å, b = 9.433 Å, c = 4.798 Å, β = 95.42 °
Mg ×2 at 0.0000 0.9916 0.5000; neighbours 6 O at 2.03–2.11 Å
Nb ×2 at 0.0000 0.7303 0.0000; neighbours 4 O at 1.81–1.88 Å
V ×4 at 0.7362 0.4838 0.1097; neighbours 5 O at 1.62–2.00 Å
V ×2 at 0.5000 0.7365 0.0000; neighbours 4 O at 1.68–1.76 Å
O ×4 at 0.4035 0.6229 0.7596; neighbours 2 V at 1.76–2.00 Å, 1 Mg at 2.03 Å
O ×4 at 0.6887 0.4816 0.7758; neighbours 1 V at 1.62 Å, 1 Mg at 2.11 Å
O ×4 at 0.3839 0.8360 0.1605; neighbours 2 V at 1.68–1.96 Å
O ×4 at 0.8819 0.6216 0.1881; neighbours 1 Nb at 1.81 Å, 1 V at 1.90 Å
O ×4 at 0.8974 0.8498 0.7408; neighbours 1 Nb at 1.88 Å, 1 V at 1.96 Å, 1 Mg at 2.06 Å
Volume 211.4 Å³ per formula unit, formation energy -2.572 eV/atom

Relaxed crystal structures (±5 kJ/mol per atom)

### NdRhIn
Space group P-62m (No. 189), 9 atoms in the conventional cell
Cell: a = 7.463 Å, c = 4.024 Å
Nd ×3 at 0.5880 0.0000 0.5000; neighbours 5 Rh at 3.02–3.07 Å, 6 In at 3.23–3.35 Å, 6 Nd at 3.90–4.02 Å
In ×3 at 0.2495 0.0000 0.0000; neighbours 4 Rh at 2.74–2.85 Å, 2 In at 3.23 Å, 6 Nd at 3.23–3.35 Å
Rh ×1 at 0.0000 0.0000 0.5000; neighbours 6 In at 2.74 Å, 3 Nd at 3.07 Å
Rh ×2 at 0.3333 0.6667 0.0000; neighbours 3 In at 2.85 Å, 6 Nd at 3.02 Å
Volume 64.7 Å³ per formula unit, formation energy -233 kJ/mol

### Ba2GdTaO6
Space group I4/m (No. 87), 20 atoms in the conventional cell
Cell: a = 5.962 Å, c = 8.523 Å
Ba ×4 at 0.0000 0.5000 0.7500; neighbours 12 O at 2.80–3.22 Å
Gd ×2 at 0.5000 0.5000 0.0000; neighbours 6 O at 2.27 Å
Ta ×2 at 0.0000 0.0000 0.0000; neighbours 6 O at 1.99 Å
O ×8 at 0.8016 0.2688 0.0000; neighbours 1 Ta at 1.99 Å, 1 Gd at 2.27 Å, 4 Ba at 2.80–3.22 Å
O ×4 at 0.0000 0.0000 0.7659; neighbours 1 Ta at 1.99 Å, 1 Gd at 2.27 Å, 4 Ba at 2.98 Å
Volume 151.5 Å³ per formula unit, formation energy -3368 kJ/mol

### Cu2V2O7
Space group P-1 (No. 2), 22 atoms in the conventional cell
Cell: a = 5.072 Å, b = 5.800 Å, c = 9.355 Å, α = 99.70 °, β = 97.13 °, γ = 97.25 °
V ×2 at 0.7144 0.2697 0.3029; neighbours 4 O at 1.65–1.78 Å
V ×2 at 0.8364 0.3245 0.7814; neighbours 4 O at 1.66–1.83 Å
Cu ×2 at 0.7196 0.8546 0.9945; neighbours 5 O at 1.91–2.32 Å
Cu ×2 at 0.7368 0.8459 0.4835; neighbours 5 O at 1.90–2.41 Å
O ×2 at 0.4149 0.8225 0.3502; neighbours 1 V at 1.69 Å, 1 Cu at 1.90 Å
O ×2 at 0.7384 0.5435 0.8913; neighbours 1 V at 1.66 Å, 1 Cu at 1.92 Å
O ×2 at 0.9497 0.1254 0.8795; neighbours 1 V at 1.70 Å, 2 Cu at 1.91–2.32 Å
O ×2 at 0.0884 0.8937 0.6026; neighbours 1 V at 1.73 Å, 2 Cu at 1.94–1.99 Å
O ×2 at 0.4474 0.3139 0.3824; neighbours 1 V at 1.65 Å, 1 Cu at 1.94 Å
O ×2 at 0.6164 0.1264 0.1222; neighbours 1 V at 1.73 Å, 2 Cu at 1.93–1.98 Å
O ×2 at 0.1056 0.4438 0.6882; neighbours 2 V at 1.78–1.83 Å, 1 Cu at 2.41 Å
Volume 133.0 Å³ per formula unit, formation energy -1908 kJ/mol

### Ba2Zn8Er2O13
Space group P1 (No. 1), 25 atoms in the conventional cell
Cell: a = 6.258 Å, b = 6.280 Å, c = 10.340 Å, α = 88.76 °, β = 88.29 °, γ = 61.09 °
Ba ×1 at 0.8441 0.2978 0.9461; neighbours 9 O at 2.75–3.50 Å
Ba ×1 at 0.1537 0.7023 0.5125; neighbours 10 O at 2.80–3.55 Å
Er ×1 at 0.8326 0.3725 0.3700; neighbours 5 O at 2.08–2.39 Å
Er ×1 at 0.1509 0.6647 0.8592; neighbours 6 O at 2.21–2.29 Å
Zn ×1 at 0.8436 0.7909 0.1579; neighbours 3 O at 1.86–2.00 Å
Zn ×1 at 0.4160 0.7649 0.1478; neighbours 3 O at 1.85–1.93 Å
Zn ×1 at 0.1557 0.1782 0.6625; neighbours 4 O at 1.94 Å
Zn ×1 at 0.6660 0.1731 0.6630; neighbours 4 O at 1.95–1.99 Å
Zn ×1 at 0.4639 0.0234 0.9192; neighbours 4 O at 1.95–2.00 Å
Zn ×1 at 0.5023 0.0049 0.4202; neighbours 4 O at 1.93–1.98 Å
Zn ×1 at 0.3521 0.3294 0.1717; neighbours 4 O at 1.94–2.04 Å
Zn ×1 at 0.6533 0.6722 0.6750; neighbours 4 O at 1.94–1.98 Å
O ×1 at 0.4860 0.0096 0.7304; neighbours 4 Zn at 1.95–1.96 Å
O ×1 at 0.5042 0.9835 0.2296; neighbours 4 Zn at 1.93–2.00 Å
O ×1 at 0.2674 0.8709 0.9894; neighbours 2 Zn at 1.85–2.00 Å, 1 Er at 2.25 Å, 1 Ba at 2.75 Å
O ×1 at 0.7993 0.8590 0.9819; neighbours 2 Zn at 1.86–1.96 Å, 1 Er at 2.29 Å, 2 Ba at 2.92–3.43 Å
O ×1 at 0.7028 0.1428 0.4718; neighbours 2 Zn at 1.93–1.99 Å, 1 Er at 2.21 Å, 2 Ba at 2.88–3.55 Å
O ×1 at 0.1627 0.1585 0.4740; neighbours 2 Zn at 1.93–1.95 Å, 1 Er at 2.15 Å, 2 Ba at 2.91–3.42 Å
O ×1 at 0.0547 0.5591 0.2746; neighbours 2 Zn at 1.86–2.01 Å, 1 Er at 2.39 Å, 1 Ba at 2.82 Å
O ×1 at 0.6138 0.4298 0.1910; neighbours 2 Zn at 1.91–2.04 Å, 1 Er at 2.25 Å, 1 Ba at 2.81 Å
O ×1 at 0.9938 0.5121 0.7225; neighbours 2 Zn at 1.94 Å, 1 Er at 2.22 Å, 2 Ba at 2.84–3.00 Å
O ×1 at 0.4993 0.4904 0.7462; neighbours 2 Zn at 1.94 Å, 1 Er at 2.22 Å, 2 Ba at 2.83–3.11 Å
O ×1 at 0.2652 0.3484 0.9917; neighbours 2 Zn at 1.94–1.96 Å, 1 Er at 2.21 Å, 2 Ba at 2.86–3.50 Å
O ×1 at 0.6161 0.6719 0.4859; neighbours 2 Zn at 1.97 Å, 1 Er at 2.08 Å, 2 Ba at 2.81–3.48 Å
O ×1 at 0.9963 0.9976 0.7317; neighbours 2 Zn at 1.95 Å, 1 Er at 2.25 Å, 2 Ba at 2.77–2.80 Å
Volume 355.6 Å³ per formula unit, formation energy -5744 kJ/mol

### DyAl3Cl12
Space group P3_112 (No. 151), 48 atoms in the conventional cell
Cell: a = 10.347 Å, c = 15.384 Å
Dy ×3 at 0.6689 0.8345 0.0000; neighbours 8 Cl at 2.73–2.86 Å
Al ×3 at 0.4035 0.5965 0.8333; neighbours 4 Cl at 2.13 Å
Al ×6 at 0.7777 0.0823 0.6001; neighbours 4 Cl at 2.08–2.21 Å
Cl ×6 at 0.6549 0.1692 0.5432; neighbours 1 Al at 2.08 Å
Cl ×6 at 0.4628 0.9423 0.2811; neighbours 1 Al at 2.14 Å, 1 Dy at 2.81 Å
Cl ×6 at 0.8775 0.6846 0.2756; neighbours 1 Al at 2.20 Å, 1 Dy at 2.73 Å
Cl ×6 at 0.1721 0.0083 0.1979; neighbours 1 Al at 2.21 Å, 1 Dy at 2.73 Å
Cl ×6 at 0.3250 0.8328 0.4849; neighbours 1 Al at 2.13 Å, 1 Dy at 2.86 Å
Cl ×6 at 0.6737 0.8221 0.3812; neighbours 1 Al at 2.09 Å
Volume 475.4 Å³ per formula unit, formation energy -3118 kJ/mol

### CeMn4Al8
Space group I4/mmm (No. 139), 26 atoms in the conventional cell
Cell: a = 8.899 Å, c = 5.190 Å
Ce ×2 at 0.0000 0.0000 0.0000; neighbours 12 Al at 3.05–3.28 Å, 8 Mn at 3.40 Å
Mn ×8 at 0.7500 0.7500 0.7500; neighbours 8 Al at 2.58–2.70 Å, 2 Mn at 2.59 Å, 2 Ce at 3.40 Å
Al ×8 at 0.5000 0.8423 0.5000; neighbours 4 Mn at 2.70 Å, 5 Al at 2.79–2.81 Å, 1 Ce at 3.05 Å
Al ×8 at 0.5000 0.2736 0.0000; neighbours 4 Mn at 2.58 Å, 6 Al at 2.79–2.85 Å, 2 Ce at 3.28 Å
Volume 205.5 Å³ per formula unit, formation energy -429 kJ/mol